# Relaxed crystal structures (calculated, ±5 kJ/mol per atom)

### Zr5Re24
Space group I-43m (No. 217), 58 atoms in the conventional cell
Cell: a = 9.714 Å
Zr ×2 at 0.5000 0.5000 0.5000; neighbours 12 Re at 3.04 Å, 4 Zr at 3.12 Å
Zr ×8 at 0.3143 0.3143 0.3143; neighbours 15 Re at 2.77–3.22 Å, 1 Zr at 3.12 Å
Re ×24 at 0.3598 0.0370 0.3598; neighbours 11 Re at 2.53–2.92 Å, 2 Zr at 2.77–3.22 Å
Re ×24 at 0.0917 0.2853 0.0917; neighbours 8 Re at 2.52–2.88 Å, 4 Zr at 3.00–3.07 Å
Volume 458.2 Å³ per formula unit, formation energy -609 kJ/mol

### Na6La4Hf4Si5S7O48
Space group P1 (No. 1), 222 atoms in the conventional cell
Cell: a = 8.904 Å, b = 15.599 Å, c = 23.119 Å, α = 90.44 °, β = 90.27 °, γ = 90.81 °
Na: neighbours 4 to 8 O at 2.19–3.03 Å
La: neighbours 7 to 9 O at 2.18–3.35 Å, 0 to 1 Si at 3.02 Å
Hf: neighbours 6 O at 1.90–2.42 Å
Si: neighbours 4 O at 1.58–1.67 Å, 0 to 1 La at 3.02 Å
S: neighbours 4 O at 1.44–1.50 Å
O: neighbours 0 to 1 S at 1.44–1.50 Å, 0 to 2 La at 2.18–3.35 Å, 0 to 1 Hf at 1.90–2.42 Å, 0 to 2 Na at 2.19–3.03 Å, 0 to 1 Si at 1.58–1.67 Å
Volume 1070.2 Å³ per formula unit, formation energy -19221 kJ/mol

### MnP2O5
Space group P2_1/c (No. 14), 64 atoms in the conventional cell
Cell: a = 12.077 Å, b = 7.222 Å, c = 15.845 Å, β = 128.98 °
Mn ×4 at 0.1535 0.4790 0.4449; neighbours 6 O at 2.08–2.31 Å
Mn ×4 at 0.3032 0.1700 0.3470; neighbours 4 O at 1.61–1.95 Å
P ×4 at 0.0385 0.0857 0.3166; neighbours 2 O at 1.50–1.56 Å
P ×4 at 0.9277 0.1954 0.4611; neighbours 2 O at 1.50 Å
P ×4 at 0.6052 0.2714 0.5583; neighbours 4 O at 1.48–1.61 Å
P ×4 at 0.5031 0.0291 0.1667; neighbours 2 O at 1.48–1.60 Å
O ×4 at 0.0292 0.9955 0.2271; neighbours 1 P at 1.50 Å, 1 Mn at 2.18 Å
O ×4 at 0.1782 0.2036 0.3841; neighbours 1 P at 1.56 Å, 2 Mn at 1.95–2.31 Å
O ×4 at 0.0387 0.3186 0.4754; neighbours 1 P at 1.50 Å, 1 Mn at 2.08 Å
O ×4 at 0.8810 0.2549 0.5259; neighbours 1 P at 1.51 Å, 1 Mn at 2.08 Å
O ×4 at 0.4913 0.2690 0.4326; neighbours 1 P at 1.55 Å, 1 Mn at 1.91 Å
O ×4 at 0.7141 0.4162 0.5950; neighbours 1 P at 1.48 Å, 1 Mn at 2.19 Å
O ×4 at 0.5104 0.1752 0.0941; neighbours 2 P at 1.60 Å
O ×4 at 0.3509 0.0228 0.1176; neighbours 1 P at 1.48 Å, 1 Mn at 2.23 Å
O ×4 at 0.2097 0.2749 0.2318; neighbours 1 Mn at 1.61 Å
O ×4 at 0.3443 0.9209 0.3987; neighbours 1 P at 1.50 Å, 1 Mn at 1.91 Å
Volume 134.3 Å³ per formula unit, formation energy -1389 kJ/mol

### N5S6O4
Space group P1 (No. 1), 60 atoms in the conventional cell
Cell: a = 9.293 Å, b = 10.133 Å, c = 11.904 Å, α = 90.00 °, β = 89.99 °, γ = 74.95 °
S ×1 at 0.6922 0.7498 0.4188; neighbours 2 S at 2.03–2.05 Å
S ×1 at 0.1930 0.2497 0.0813; neighbours 2 S at 2.03–2.05 Å
S ×1 at 0.3071 0.2501 0.5813; neighbours 2 S at 2.03–2.05 Å
S ×1 at 0.8081 0.7499 0.9189; neighbours 2 S at 2.03–2.05 Å
S ×1 at 0.6125 0.5800 0.4067; neighbours 1 N at 1.62 Å, 1 S at 2.05 Å
S ×1 at 0.1136 0.0797 0.0930; neighbours 1 N at 1.62 Å, 1 S at 2.05 Å
S ×1 at 0.3860 0.4205 0.5926; neighbours 1 N at 1.62 Å, 1 S at 2.05 Å
S ×1 at 0.8873 0.9200 0.9071; neighbours 1 N at 1.62 Å, 1 S at 2.05 Å
S ×1 at 0.0204 0.0793 0.6327; neighbours 2 N at 1.52–1.57 Å
S ×1 at 0.5212 0.5797 0.8664; neighbours 2 N at 1.51–1.57 Å
S ×1 at 0.9788 0.9202 0.3664; neighbours 2 N at 1.51–1.57 Å
S ×1 at 0.4796 0.4205 0.1328; neighbours 2 N at 1.52–1.57 Å
S ×1 at 0.5578 0.7684 0.5554; neighbours 1 N at 1.61 Å, 1 S at 2.03 Å
S ×1 at 0.0592 0.2682 0.9445; neighbours 1 N at 1.61 Å, 1 S at 2.03 Å
S ×1 at 0.4407 0.2317 0.4443; neighbours 1 N at 1.61 Å, 1 S at 2.03 Å
S ×1 at 0.9420 0.7315 0.0557; neighbours 1 N at 1.61 Å, 1 S at 2.03 Å
S ×1 at 0.7209 0.0188 0.6481; neighbours 2 O at 1.47 Å, 1 N at 1.84 Å
S ×1 at 0.2206 0.5199 0.8521; neighbours 2 O at 1.47 Å, 1 N at 1.84 Å
S ×1 at 0.2796 0.9799 0.3523; neighbours 2 O at 1.47 Å, 1 N at 1.84 Å
S ×1 at 0.7793 0.4808 0.1478; neighbours 2 O at 1.47 Å, 1 N at 1.84 Å
S ×1 at 0.7855 0.3076 0.7051; neighbours 2 O at 1.45 Å, 1 N at 1.67 Å
S ×1 at 0.2874 0.8096 0.7953; neighbours 2 O at 1.45 Å, 1 N at 1.67 Å
S ×1 at 0.2125 0.6901 0.2950; neighbours 2 O at 1.45 Å, 1 N at 1.67 Å
S ×1 at 0.7143 0.1921 0.2053; neighbours 2 O at 1.45 Å, 1 N at 1.67 Å
N ×1 at 0.5168 0.6287 0.5204; neighbours 2 S at 1.61 Å
N ×1 at 0.0183 0.1284 0.9792; neighbours 2 S at 1.61 Å
N ×1 at 0.4812 0.3718 0.4787; neighbours 2 S at 1.61 Å
N ×1 at 0.9828 0.8714 0.0209; neighbours 2 S at 1.61 Å
N ×1 at 0.0322 0.6239 0.5792; neighbours 1 N at 1.10 Å
N ×1 at 0.5284 0.1156 0.9238; neighbours 1 N at 1.10 Å
N ×1 at 0.9735 0.3869 0.4244; neighbours 1 N at 1.10 Å
N ×1 at 0.4689 0.8791 0.0785; neighbours 1 N at 1.10 Å
N ×1 at 0.4626 0.1497 0.8476; neighbours 1 N at 1.10 Å
N ×1 at 0.9562 0.6465 0.6515; neighbours 1 N at 1.10 Å
N ×1 at 0.5429 0.8527 0.1515; neighbours 1 N at 1.10 Å
N ×1 at 0.0360 0.3495 0.3475; neighbours 1 N at 1.10 Å
N ×1 at 0.9234 0.9802 0.6276; neighbours 2 S at 1.52–1.84 Å
N ×1 at 0.4235 0.4812 0.8717; neighbours 2 S at 1.51–1.84 Å
N ×1 at 0.0767 0.0185 0.3722; neighbours 2 S at 1.51–1.84 Å
N ×1 at 0.5768 0.5195 0.1272; neighbours 2 S at 1.52–1.84 Å
N ×1 at 0.9593 0.2343 0.6632; neighbours 2 S at 1.57–1.67 Å
N ×1 at 0.4610 0.7349 0.8365; neighbours 2 S at 1.57–1.67 Å
N ×1 at 0.0387 0.7651 0.3357; neighbours 2 S at 1.57–1.67 Å
N ×1 at 0.5404 0.2656 0.1637; neighbours 2 S at 1.57–1.67 Å
O ×1 at 0.7166 0.9196 0.7376; neighbours 1 S at 1.47 Å
O ×1 at 0.2157 0.4211 0.7623; neighbours 1 S at 1.47 Å
O ×1 at 0.2843 0.0787 0.2625; neighbours 1 S at 1.47 Å
O ×1 at 0.7836 0.5799 0.2374; neighbours 1 S at 1.47 Å
O ×1 at 0.6796 0.9725 0.5379; neighbours 1 S at 1.48 Å
O ×1 at 0.1805 0.4727 0.9624; neighbours 1 S at 1.48 Å
O ×1 at 0.3200 0.0269 0.4625; neighbours 1 S at 1.48 Å
O ×1 at 0.8208 0.5271 0.0377; neighbours 1 S at 1.48 Å
O ×1 at 0.7754 0.2758 0.8231; neighbours 1 S at 1.45 Å
O ×1 at 0.2751 0.7762 0.6779; neighbours 1 S at 1.45 Å
O ×1 at 0.2257 0.7240 0.1777; neighbours 1 S at 1.45 Å
O ×1 at 0.7251 0.2245 0.3232; neighbours 1 S at 1.45 Å
O ×1 at 0.7494 0.4491 0.6704; neighbours 1 S at 1.45 Å
O ×1 at 0.2538 0.9516 0.8283; neighbours 1 S at 1.45 Å
O ×1 at 0.2453 0.5480 0.3275; neighbours 1 S at 1.45 Å
O ×1 at 0.7497 0.0504 0.1712; neighbours 1 S at 1.45 Å
Volume 270.6 Å³ per formula unit, formation energy -22 kJ/mol

### Li8CoO5F
Space group P1 (No. 1), 15 atoms in the conventional cell
Cell: a = 5.202 Å, b = 5.435 Å, c = 5.690 Å, α = 93.60 °, β = 112.35 °, γ = 116.40 °
Li ×1 at 0.2630 0.4810 0.3622; neighbours 3 O at 1.87–2.02 Å, 1 F at 1.89 Å
Li ×1 at 0.1296 0.2354 0.6589; neighbours 4 O at 1.88–2.08 Å
Li ×1 at 0.4038 0.8947 0.6387; neighbours 4 O at 1.88–2.03 Å
Li ×1 at 0.7502 0.3708 0.0353; neighbours 4 O at 1.96–2.43 Å, 1 F at 2.08 Å
Li ×1 at 0.2633 0.6569 0.9543; neighbours 4 O at 1.96–2.24 Å
Li ×1 at 0.5737 0.0887 0.3424; neighbours 3 O at 1.90–2.07 Å, 1 F at 1.93 Å
Li ×1 at 0.9011 0.7914 0.3655; neighbours 1 F at 1.86 Å, 3 O at 1.87–1.99 Å
Li ×1 at 0.7442 0.5096 0.6453; neighbours 3 O at 1.83–1.97 Å, 1 F at 1.86 Å
Co ×1 at 0.9257 0.9548 0.9636; neighbours 5 O at 1.86–2.26 Å
O ×1 at 0.4991 0.6051 0.7625; neighbours 6 Li at 1.88–2.43 Å, 1 Co at 1.97 Å
O ×1 at 0.8954 0.1089 0.2469; neighbours 1 Co at 1.86 Å, 5 Li at 1.90–2.13 Å
O ×1 at 0.1670 0.7538 0.2365; neighbours 6 Li at 1.87–2.04 Å, 1 Co at 2.26 Å
O ×1 at 0.8154 0.2243 0.7512; neighbours 6 Li at 1.83–2.24 Å, 1 Co at 2.09 Å
O ×1 at 0.1141 0.8994 0.7586; neighbours 1 Co at 1.87 Å, 5 Li at 1.88–2.00 Å
F ×1 at 0.5547 0.4254 0.2781; neighbours 5 Li at 1.86–2.08 Å
Volume 127.9 Å³ per formula unit, formation energy -2963 kJ/mol

### Mg2Ce
Space group Fd-3m (No. 227), 24 atoms in the conventional cell, origin choice 2
Cell: a = 8.674 Å
Ce ×8 at 0.3750 0.3750 0.8750; neighbours 12 Mg at 3.60 Å, 4 Ce at 3.76 Å
Mg ×16 at 0.5000 0.5000 0.5000; neighbours 6 Mg at 3.07 Å, 6 Ce at 3.60 Å
Volume 81.6 Å³ per formula unit, formation energy -32 kJ/mol